## Crystal structures (computed, ±5 kJ/mol per atom)

Li2CuPO4
Space group P1 (No. 1), 32 atoms in the conventional cell
Cell: a = 5.348 Å, b = 6.075 Å, c = 9.932 Å, α = 89.70 °, β = 89.69 °, γ = 89.39 °
Li ×1 at 0.1456 0.0026 0.2522; neighbours 4 O at 1.91–2.01 Å
Li ×1 at 0.1665 0.9991 0.7540; neighbours 4 O at 1.94–2.02 Å
Li ×1 at 0.3339 0.2464 0.5064; neighbours 4 O at 1.91–1.99 Å
Li ×1 at 0.3216 0.2491 0.9998; neighbours 4 O at 1.94–1.97 Å
Li ×1 at 0.6779 0.2559 0.7559; neighbours 4 O at 1.94–1.99 Å
Li ×1 at 0.8443 0.4984 0.0005; neighbours 4 O at 1.93–2.01 Å
Li ×1 at 0.8492 0.5002 0.5068; neighbours 4 O at 1.95–2.03 Å
Li ×1 at 0.6821 0.7460 0.7573; neighbours 4 O at 1.94–1.99 Å
Cu ×1 at 0.6456 0.2346 0.2436; neighbours 4 O at 2.03–2.16 Å
Cu ×1 at 0.6437 0.7646 0.2546; neighbours 4 O at 2.01–2.14 Å
Cu ×1 at 0.3597 0.7556 0.4982; neighbours 4 O at 2.02–2.15 Å
Cu ×1 at 0.3321 0.7509 0.0021; neighbours 4 O at 2.05–2.10 Å
P ×1 at 0.8286 0.0035 0.9926; neighbours 4 O at 1.53 Å
P ×1 at 0.8378 0.0059 0.5108; neighbours 4 O at 1.54 Å
P ×1 at 0.1784 0.4958 0.7492; neighbours 4 O at 1.54 Å
P ×1 at 0.1539 0.4942 0.2526; neighbours 4 O at 1.53 Å
O ×1 at 0.8427 0.0009 0.3556; neighbours 1 P at 1.54 Å, 1 Li at 1.91 Å, 2 Cu at 2.06–2.08 Å
O ×1 at 0.1081 0.0133 0.5620; neighbours 1 P at 1.54 Å, 2 Li at 1.94 Å, 1 Cu at 2.15 Å
O ×1 at 0.8350 0.0005 0.8384; neighbours 1 P at 1.53 Å, 3 Li at 1.94–1.96 Å
O ×1 at 0.0936 0.0145 0.0517; neighbours 1 P at 1.54 Å, 2 Li at 1.95–2.01 Å, 1 Cu at 2.10 Å
O ×1 at 0.6897 0.2097 0.5593; neighbours 1 P at 1.54 Å, 3 Li at 1.98–2.03 Å
O ×1 at 0.6769 0.2086 0.0378; neighbours 1 P at 1.55 Å, 2 Li at 1.95–2.01 Å, 1 Cu at 2.06 Å
O ×1 at 0.3182 0.2903 0.8033; neighbours 1 P at 1.54 Å, 3 Li at 1.97–2.02 Å
O ×1 at 0.2918 0.2907 0.3105; neighbours 1 P at 1.54 Å, 2 Li at 1.98–2.01 Å, 1 Cu at 2.03 Å
O ×1 at 0.1562 0.4848 0.0980; neighbours 1 P at 1.54 Å, 2 Li at 1.93 Å, 1 Cu at 2.10 Å
O ×1 at 0.8864 0.4966 0.3092; neighbours 1 P at 1.53 Å, 1 Li at 1.97 Å, 2 Cu at 2.14–2.16 Å
O ×1 at 0.1754 0.4905 0.5944; neighbours 1 P at 1.54 Å, 2 Li at 1.91–1.95 Å, 1 Cu at 2.12 Å
O ×1 at 0.9074 0.4994 0.8033; neighbours 1 P at 1.54 Å, 3 Li at 1.97–1.99 Å
O ×1 at 0.2813 0.7095 0.2962; neighbours 1 P at 1.55 Å, 1 Li at 1.96 Å, 2 Cu at 2.01–2.07 Å
O ×1 at 0.3188 0.7047 0.7937; neighbours 1 P at 1.55 Å, 2 Li at 1.99 Å, 1 Cu at 2.09 Å
O ×1 at 0.7134 0.7937 0.5646; neighbours 1 P at 1.55 Å, 2 Li at 1.94–2.00 Å, 1 Cu at 2.02 Å
O ×1 at 0.7041 0.7895 0.0431; neighbours 1 P at 1.55 Å, 1 Li at 1.96 Å, 2 Cu at 2.05–2.13 Å
Volume 80.7 Å³ per formula unit, formation energy -1748 kJ/mol

Mg2YbBi2
Space group P-3m1 (No. 164), 5 atoms in the conventional cell
Cell: a = 4.714 Å, c = 7.618 Å
Yb ×1 at 0.0000 0.0000 0.0000; neighbours 6 Bi at 3.28 Å, 6 Mg at 3.92 Å
Mg ×2 at 0.6667 0.3333 0.3705; neighbours 4 Bi at 2.89–2.96 Å, 3 Mg at 3.36 Å, 3 Yb at 3.92 Å
Bi ×2 at 0.6667 0.3333 0.7586; neighbours 4 Mg at 2.89–2.96 Å, 3 Yb at 3.28 Å
Volume 146.6 Å³ per formula unit, formation energy -329 kJ/mol

Li7Mn10O20
Space group P1 (No. 1), 37 atoms in the conventional cell
Cell: a = 5.551 Å, b = 6.061 Å, c = 11.710 Å, α = 92.29 °, β = 90.41 °, γ = 116.05 °
Li ×1 at 0.1741 0.1465 0.0234; neighbours 6 O at 1.97–2.47 Å
Li ×1 at 0.6281 0.5730 0.4226; neighbours 6 O at 1.86–2.44 Å
Li ×1 at 0.8209 0.8980 0.3067; neighbours 7 O at 1.87–2.48 Å
Li ×1 at 0.1562 0.5880 0.4341; neighbours 5 O at 1.89–2.33 Å
Li ×1 at 0.3365 0.9612 0.8295; neighbours 5 O at 1.89–2.08 Å
Li ×1 at 0.7052 0.6924 0.6275; neighbours 5 O at 1.91–2.09 Å
Li ×1 at 0.5592 0.2985 0.7193; neighbours 4 O at 2.00–2.24 Å
Mn ×1 at 0.6474 0.0882 0.0130; neighbours 6 O at 1.91–2.28 Å
Mn ×1 at 0.4859 0.5579 0.1719; neighbours 6 O at 2.06–2.47 Å, 1 Mn at 2.71 Å
Mn ×1 at 0.3205 0.9497 0.2759; neighbours 6 O at 1.90–2.17 Å
Mn ×1 at 0.9665 0.2969 0.2276; neighbours 5 O at 1.85–2.10 Å, 1 Mn at 2.71 Å
Mn ×1 at 0.6994 0.1702 0.5089; neighbours 5 O at 1.78–1.92 Å, 2 Mn at 2.78 Å
Mn ×1 at 0.1860 0.1399 0.4965; neighbours 6 O at 1.85–2.00 Å, 2 Mn at 2.78 Å
Mn ×1 at 0.1882 0.6333 0.6589; neighbours 5 O at 1.86–2.37 Å
Mn ×1 at 0.8923 0.0176 0.7897; neighbours 6 O at 1.87–2.34 Å
Mn ×1 at 0.4690 0.5715 0.8942; neighbours 5 O at 1.88–2.23 Å, 1 Mn at 2.81 Å
Mn ×1 at 0.9394 0.6217 0.0070; neighbours 5 O at 1.89–2.17 Å, 1 Mn at 2.81 Å
O ×1 at 0.2510 0.2629 0.8229; neighbours 2 Mn at 1.88–1.92 Å, 3 Li at 2.04–2.46 Å
O ×1 at 0.8197 0.8489 0.9549; neighbours 4 Mn at 1.89–2.18 Å, 1 Li at 2.12 Å
O ×1 at 0.6074 0.0009 0.1688; neighbours 4 Mn at 1.91–2.47 Å, 1 Li at 2.26 Å
O ×1 at 0.7941 0.5014 0.2540; neighbours 1 O at 1.48 Å, 2 Mn at 1.89–2.12 Å, 2 Li at 2.29–2.40 Å
O ×1 at 0.4279 0.7098 0.3248; neighbours 3 Li at 1.89–2.03 Å, 2 Mn at 1.90–2.07 Å
O ×1 at 0.2161 0.1776 0.2009; neighbours 3 Mn at 1.85–2.17 Å, 2 Li at 2.08–2.48 Å
O ×1 at 0.9414 0.7224 0.1874; neighbours 1 O at 1.48 Å, 1 Li at 2.01 Å, 3 Mn at 2.17–2.28 Å
O ×1 at 0.9580 0.2285 0.3922; neighbours 3 Mn at 1.92–2.00 Å, 2 Li at 2.00–2.02 Å
O ×1 at 0.8458 0.4683 0.5788; neighbours 2 Mn at 1.78–1.93 Å, 4 Li at 1.91–2.44 Å
O ×1 at 0.4887 0.2322 0.4054; neighbours 3 Mn at 1.84–2.11 Å, 1 Li at 1.86 Å
O ×1 at 0.3437 0.4875 0.5558; neighbours 2 Mn at 1.89–1.99 Å, 3 Li at 1.99–2.14 Å
O ×1 at 0.3921 0.0395 0.5940; neighbours 3 Mn at 1.85–2.37 Å, 1 Li at 2.00 Å
O ×1 at 0.8818 0.0356 0.5908; neighbours 3 Mn at 1.84–2.34 Å, 1 Li at 1.94 Å
O ×1 at 0.0553 0.8510 0.4076; neighbours 2 Mn at 1.85–2.06 Å, 3 Li at 1.87–2.24 Å
O ×1 at 0.7217 0.1960 0.8552; neighbours 2 Mn at 1.87–1.97 Å, 2 Li at 1.99–2.07 Å
O ×1 at 0.0063 0.7643 0.7514; neighbours 2 Mn at 1.86–1.94 Å, 2 Li at 1.89–2.09 Å
O ×1 at 0.3040 0.8152 0.9733; neighbours 3 Mn at 1.90–2.23 Å, 2 Li at 1.91–2.47 Å
O ×1 at 0.5060 0.7438 0.7586; neighbours 3 Mn at 1.90–2.07 Å, 2 Li at 1.99–2.08 Å
O ×1 at 0.9958 0.3560 0.0640; neighbours 3 Mn at 1.91–1.97 Å, 1 Li at 1.97 Å
O ×1 at 0.5504 0.4178 0.0184; neighbours 4 Mn at 1.91–2.28 Å, 1 Li at 2.02 Å
Volume 353.5 Å³ per formula unit, formation energy -6838 kJ/mol

Na2AlTa3Si4S2O24
Space group P1 (No. 1), 108 atoms in the conventional cell
Cell: a = 8.642 Å, b = 8.669 Å, c = 22.120 Å, α = 89.93 °, β = 88.83 °, γ = 60.24 °
Na: neighbours 6 to 7 O at 2.23–2.94 Å
Ta: neighbours 6 O at 1.82–2.27 Å
Al: neighbours 5 to 6 O at 1.73–2.20 Å
Si: neighbours 4 O at 1.56–1.68 Å
S: neighbours 4 O at 1.43–1.51 Å
O: neighbours 0 to 1 Si at 1.56–1.68 Å, 0 to 1 Ta at 1.82–2.27 Å, 0 to 1 S at 1.43–1.51 Å, 0 to 1 Al at 1.73–2.20 Å, 0 to 1 Na at 2.23–2.94 Å
Volume 479.4 Å³ per formula unit, formation energy -9420 kJ/mol

LaRhPdGe2
Space group P4/nmm (No. 129), 10 atoms in the conventional cell, origin choice 2
Cell: a = 4.345 Å, c = 9.850 Å
La ×2 at 0.7500 0.7500 0.2555; neighbours 9 Ge at 3.24–3.83 Å, 5 Rh at 3.30–3.60 Å, 4 Pd at 3.32 Å, 4 La at 4.34 Å
Ge ×2 at 0.7500 0.7500 0.8671; neighbours 1 Rh at 2.42 Å, 4 Pd at 2.54 Å, 5 La at 3.30–3.83 Å
Ge ×2 at 0.2500 0.7500 0.5000; neighbours 4 Rh at 2.48 Å, 4 La at 3.24 Å
Pd ×2 at 0.2500 0.7500 0.0000; neighbours 4 Ge at 2.54 Å, 4 Pd at 3.07 Å, 4 La at 3.32 Å
Rh ×2 at 0.7500 0.7500 0.6214; neighbours 5 Ge at 2.42–2.48 Å, 5 La at 3.30–3.60 Å
Volume 93.0 Å³ per formula unit, formation energy -444 kJ/mol

Na3Zn2In2PS5O24
Space group P1 (No. 1), 111 atoms in the conventional cell
Cell: a = 8.668 Å, b = 8.676 Å, c = 22.048 Å, α = 89.85 °, β = 89.58 °, γ = 60.09 °
Na: neighbours 6 to 8 O at 2.26–3.02 Å
Zn: neighbours 6 O at 1.93–2.31 Å
In: neighbours 6 O at 2.00–2.21 Å
P: neighbours 4 O at 1.50–1.56 Å
S: neighbours 4 O at 1.44–1.49 Å
O: neighbours 0 to 1 S at 1.44–1.49 Å, 0 to 1 In at 2.00–2.21 Å, 0 to 2 Na at 2.26–3.02 Å, 0 to 1 P at 1.50–1.56 Å, 0 to 1 Zn at 1.93–2.31 Å
Volume 479.0 Å³ per formula unit, formation energy -6811 kJ/mol

Mg149Ru
Space group P-6m2 (No. 187), 150 atoms in the conventional cell
Cell: a = 15.847 Å, c = 15.519 Å
Mg ×6 at 0.7311 0.6672 0.5000; neighbours 12 Mg at 3.14–3.31 Å
Mg ×6 at 0.5229 0.6686 0.5000; neighbours 11 Mg at 2.94–3.31 Å, 1 Ru at 2.99 Å
Mg ×3 at 0.7314 0.8657 0.5000; neighbours 12 Mg at 3.14–3.22 Å
Mg ×3 at 0.9332 0.8663 0.5000; neighbours 12 Mg at 3.17–3.19 Å
Mg ×3 at 0.5315 0.0631 0.5000; neighbours 12 Mg at 3.14–3.24 Å
Mg ×3 at 0.7337 0.2663 0.5000; neighbours 12 Mg at 3.15–3.21 Å
Mg ×6 at 0.3962 0.7924 0.6564; neighbours 1 Ru at 2.98 Å, 11 Mg at 2.99–3.29 Å
Mg ×12 at 0.3992 0.9974 0.6654; neighbours 12 Mg at 3.14–3.23 Å
Mg ×6 at 0.3998 0.1999 0.6659; neighbours 12 Mg at 3.15–3.20 Å
Mg ×6 at 0.5997 0.1993 0.6661; neighbours 12 Mg at 3.16–3.19 Å
Mg ×12 at 0.8005 0.8003 0.6669; neighbours 12 Mg at 3.15–3.19 Å
Mg ×2 at 0.0000 0.0000 0.6669; neighbours 12 Mg at 3.16 Å
Mg ×6 at 0.1989 0.8011 0.6672; neighbours 12 Mg at 3.14–3.20 Å
Mg ×12 at 0.5319 0.8656 0.8310; neighbours 12 Mg at 3.14–3.29 Å
Mg ×2 at 0.3333 0.6667 0.8316; neighbours 12 Mg at 3.15–3.22 Å
Mg ×12 at 0.7328 0.6664 0.8327; neighbours 12 Mg at 3.16–3.19 Å
Mg ×6 at 0.5333 0.0666 0.8329; neighbours 12 Mg at 3.16–3.18 Å
Mg ×6 at 0.5334 0.2667 0.8331; neighbours 12 Mg at 3.17 Å
Mg ×6 at 0.9332 0.8665 0.8337; neighbours 12 Mg at 3.16 Å
Mg ×6 at 0.1333 0.8667 0.8338; neighbours 12 Mg at 3.15–3.18 Å
Mg ×3 at 0.5993 0.7996 0.0000; neighbours 12 Mg at 3.16–3.20 Å
Mg ×3 at 0.3999 0.7998 0.0000; neighbours 12 Mg at 3.16–3.19 Å
Mg ×6 at 0.7997 0.7998 0.0000; neighbours 12 Mg at 3.16 Å
Mg ×6 at 0.5996 0.9993 0.0000; neighbours 12 Mg at 3.16–3.20 Å
Mg ×1 at 0.0000 0.0000 0.0000; neighbours 12 Mg at 3.17 Å
Mg ×3 at 0.5998 0.1997 0.0000; neighbours 12 Mg at 3.17 Å
Mg ×3 at 0.8001 0.1999 0.0000; neighbours 12 Mg at 3.17 Å
Ru ×1 at 0.3333 0.6667 0.5000; neighbours 12 Mg at 2.98 Å
Volume 3375.3 Å³ per formula unit, formation energy 37 kJ/mol

Mg14TiNbO16
Space group Pmmm (No. 47), 32 atoms in the conventional cell
Cell: a = 4.250 Å, b = 8.484 Å, c = 8.484 Å
Mg ×1 at 0.0000 0.0000 0.5000; neighbours 6 O at 2.03–2.12 Å
Mg ×1 at 0.0000 0.5000 0.5000; neighbours 6 O at 2.01–2.12 Å
Mg ×2 at 0.5000 0.7513 0.0000; neighbours 6 O at 2.11–2.13 Å
Mg ×2 at 0.5000 0.7505 0.5000; neighbours 6 O at 2.12 Å
Mg ×2 at 0.5000 0.0000 0.7475; neighbours 6 O at 2.10–2.14 Å
Mg ×2 at 0.5000 0.5000 0.7451; neighbours 6 O at 2.08–2.16 Å
Mg ×4 at 0.0000 0.7520 0.7461; neighbours 6 O at 2.09–2.15 Å
Ti ×1 at 0.0000 0.0000 0.0000; neighbours 6 O at 2.07–2.21 Å
Nb ×1 at 0.0000 0.5000 0.0000; neighbours 6 O at 2.12–2.23 Å
O ×2 at 0.0000 0.0000 0.7394; neighbours 5 Mg at 2.03–2.13 Å, 1 Ti at 2.21 Å
O ×2 at 0.0000 0.5000 0.7373; neighbours 5 Mg at 2.01–2.14 Å, 1 Nb at 2.23 Å
O ×4 at 0.5000 0.7495 0.7510; neighbours 6 Mg at 2.11–2.13 Å
O ×1 at 0.5000 0.0000 0.0000; neighbours 4 Mg at 2.11–2.14 Å, 2 Ti at 2.12 Å
O ×1 at 0.5000 0.5000 0.0000; neighbours 2 Nb at 2.12 Å, 4 Mg at 2.13–2.16 Å
O ×1 at 0.5000 0.0000 0.5000; neighbours 6 Mg at 2.10–2.12 Å
O ×1 at 0.5000 0.5000 0.5000; neighbours 6 Mg at 2.08–2.12 Å
O ×2 at 0.0000 0.7561 0.0000; neighbours 1 Ti at 2.07 Å, 4 Mg at 2.13–2.15 Å, 1 Nb at 2.17 Å
O ×2 at 0.0000 0.7502 0.5000; neighbours 6 Mg at 2.09–2.12 Å
Volume 305.9 Å³ per formula unit, formation energy -8930 kJ/mol